Crystal structures (computed, ±0.03 eV/atom)

### NdMnFeBiO6
Space group P2_1 (No. 4), 20 atoms in the conventional cell
Cell: a = 5.340 Å, b = 5.516 Å, c = 7.997 Å, β = 90.99 °
Nd ×2 at 0.7640 0.4467 0.4997; neighbours 10 O at 2.30–3.24 Å
Mn ×2 at 0.2510 0.4999 0.7483; neighbours 6 O at 1.94–2.18 Å
Fe ×2 at 0.2478 0.4971 0.2521; neighbours 6 O at 1.96–2.06 Å
Bi ×2 at 0.7418 0.5395 0.0054; neighbours 8 O at 2.20–2.91 Å
O ×2 at 0.1481 0.4703 0.0108; neighbours 1 Fe at 2.00 Å, 1 Mn at 2.18 Å, 2 Bi at 2.20–2.45 Å
O ×2 at 0.3402 0.5243 0.4894; neighbours 1 Fe at 1.96 Å, 1 Mn at 2.14 Å, 4 Nd at 2.30–3.24 Å
O ×2 at 0.5543 0.3095 0.7925; neighbours 1 Mn at 1.96 Å, 1 Fe at 2.06 Å, 2 Bi at 2.34–2.72 Å, 1 Nd at 2.72 Å
O ×2 at 0.9459 0.7114 0.2999; neighbours 1 Mn at 1.94 Å, 1 Fe at 2.04 Å, 2 Nd at 2.38–2.56 Å, 1 Bi at 2.75 Å
O ×2 at 0.9630 0.7026 0.6953; neighbours 1 Mn at 1.94 Å, 1 Fe at 2.02 Å, 2 Nd at 2.35–2.54 Å, 1 Bi at 2.91 Å
O ×2 at 0.5618 0.2987 0.2097; neighbours 1 Mn at 1.95 Å, 1 Fe at 2.04 Å, 2 Bi at 2.33–2.75 Å, 1 Nd at 2.67 Å
Volume 117.8 Å³ per formula unit, formation energy -2.202 eV/atom

---

### Tl4GeS4
Space group Cc (No. 9), 36 atoms in the conventional cell
Cell: a = 12.478 Å, b = 11.093 Å, c = 7.560 Å, β = 111.96 °
Tl ×4 at 0.2850 0.4936 0.9169; neighbours 5 S at 2.95–3.29 Å
Tl ×4 at 0.1921 0.2066 0.9355; neighbours 4 S at 2.97–3.31 Å
Tl ×4 at 0.1215 0.8706 0.9140; neighbours 4 S at 2.99–3.59 Å
Tl ×4 at 0.9853 0.6133 0.0003; neighbours 5 S at 2.89–3.58 Å
Ge ×4 at 0.9121 0.7123 0.4600; neighbours 4 S at 2.21–2.23 Å
S ×4 at 0.9386 0.1394 0.7848; neighbours 1 Ge at 2.21 Å, 3 Tl at 2.95–3.10 Å
S ×4 at 0.8137 0.4401 0.7805; neighbours 1 Ge at 2.23 Å, 5 Tl at 2.89–3.59 Å
S ×4 at 0.0836 0.6452 0.6510; neighbours 1 Ge at 2.21 Å, 5 Tl at 2.97–3.32 Å
S ×4 at 0.8239 0.7814 0.6437; neighbours 1 Ge at 2.21 Å, 5 Tl at 2.96–3.31 Å
Volume 242.6 Å³ per formula unit, formation energy -0.414 eV/atom

---

### AgLuSe2
Space group P2_12_12_1 (No. 19), 16 atoms in the conventional cell
Cell: a = 4.115 Å, b = 6.747 Å, c = 13.482 Å
Lu ×4 at 0.7771 0.7096 0.1285; neighbours 6 Se at 2.78–2.81 Å
Ag ×4 at 0.0069 0.7089 0.3758; neighbours 4 Se at 2.69 Å
Se ×4 at 0.2785 0.9146 0.2263; neighbours 2 Ag at 2.69 Å, 3 Lu at 2.80 Å
Se ×4 at 0.2721 0.5147 0.0273; neighbours 2 Ag at 2.70 Å, 3 Lu at 2.78–2.81 Å
Volume 93.6 Å³ per formula unit, formation energy -1.387 eV/atom

---

Polymorphs of BaCaNdBiO6 (±7 meV/atom)

A) P-1, 153.4 Å³ per formula unit, relative energy 0 meV/atom
   Ba: 10 O at 2.63–3.35 Å
   Ca: 8 O at 2.37–3.13 Å
   Nd: 6 O at 2.27–2.36 Å
   Bi: 6 O at 2.07–2.12 Å
   O: 1 Bi at 2.07–2.12 Å, 1 Nd at 2.27–2.36 Å, 1 to 2 Ba at 2.63–3.35 Å, 1 to 2 Ca at 2.37–3.13 Å
B) P222, 153.7 Å³ per formula unit, relative energy 1 meV/atom
   Ba: 8 to 12 O at 2.64–3.37 Å
   Ca: 4 to 8 O at 2.36–3.06 Å
   Nd: 6 O at 2.27–2.33 Å
   Bi: 6 O at 2.07–2.10 Å
   O: 1 Bi at 2.07–2.10 Å, 1 Nd at 2.27–2.33 Å, 1 to 3 Ba at 2.64–3.37 Å, 0 to 2 Ca at 2.36–3.06 Å
C) F-43m, 160.0 Å³ per formula unit, relative energy 127 meV/atom
   Ba: 12 O at 3.05 Å
   Ca: 12 O at 3.05 Å
   Nd: 6 O at 2.25 Å
   Bi: 6 O at 2.06 Å
   O: 1 Bi at 2.06 Å, 1 Nd at 2.25 Å, 2 Ca at 3.05 Å, 2 Ba at 3.05 Å

---

Polymorphs of Ba2NdBiO6 (±6 kJ/mol)

a) C2/m, 162.4 Å³ per formula unit, energy above the lowest 0.0 kJ/mol; a = 10.568 Å, b = 6.106 Å, c = 6.170 Å, β = 125.3 °
   Ba (0.752, 0.000, 0.757): 12 O at 2.71–3.47 Å
   Nd (0.000, 0.000, 0.500): 6 O at 2.30 Å
   Bi (0.000, 0.500, 0.000): 6 O at 2.09 Å
   O (0.263, 0.000, 0.696): 1 Bi at 2.09 Å, 1 Nd at 2.30 Å, 4 Ba at 2.71–3.47 Å
   O (0.536, 0.760, 0.800): 1 Bi at 2.09 Å, 1 Nd at 2.30 Å, 4 Ba at 2.82–3.34 Å
b) Fm-3m, 164.0 Å³ per formula unit, energy above the lowest 16.9 kJ/mol; a = 8.689 Å
   Ba (0.250, 0.750, 0.250): 12 O at 3.07 Å
   Nd (0.000, 0.000, 0.000): 6 O at 2.27 Å
   Bi (0.000, 0.500, 0.000): 6 O at 2.07 Å
   O (0.239, 0.000, 0.500): 1 Bi at 2.07 Å, 1 Nd at 2.27 Å, 4 Ba at 3.07 Å
c) Pn-3, 163.2 Å³ per formula unit, energy above the lowest 9.4 kJ/mol; a = 8.675 Å; origin choice 2
   Ba (0.250, 0.250, 0.250): 12 O at 3.07 Å
   Ba (0.750, 0.750, 0.250): 12 O at 2.79–3.35 Å
   Nd (0.000, 0.000, 0.000): 6 O at 2.29 Å
   Bi (0.500, 0.500, 0.500): 6 O at 2.08 Å
   O (0.979, 0.024, 0.262): 1 Bi at 2.08 Å, 1 Nd at 2.29 Å, 4 Ba at 2.79–3.35 Å

---

Polymorphs of NdMnFeBiO6

1) P2_1, 117.8 Å³ per formula unit, relative energy 0.0 kJ/mol; a = 5.340 Å, b = 5.516 Å, c = 7.997 Å, β = 91.0 °
   Nd: 10 O at 2.30–3.24 Å
   Mn: 6 O at 1.94–2.18 Å
   Fe: 6 O at 1.96–2.06 Å
   Bi: 8 O at 2.20–2.91 Å
   O: 1 Fe at 1.96–2.06 Å, 1 Mn at 1.94–2.18 Å, 0 to 2 Bi at 2.20–2.91 Å, 0 to 4 Nd at 2.30–3.24 Å

2) P1, 119.2 Å³ per formula unit, relative energy 35.9 kJ/mol; a = 4.001 Å, b = 7.679 Å, c = 7.762 Å, α = 90.5 °, β = 90.0 °, γ = 90.5 °
   Nd: 12 O at 2.34–3.22 Å
   Mn: 6 O at 1.89–2.07 Å
   Fe: 6 O at 1.93–2.12 Å
   Bi: 5 O at 2.16–2.72 Å
   O: 0 to 2 Fe at 1.93–2.12 Å, 0 to 2 Mn at 1.89–2.07 Å, 0 to 2 Bi at 2.16–2.72 Å, 0 to 4 Nd at 2.34–3.22 Å

---

Crystal structure (±5 kJ/mol per atom)

Nd2Fe14C
Space group P4_2/mnm (No. 136), 68 atoms in the conventional cell
Cell: a = 8.752 Å, c = 11.920 Å
Nd ×4 at 0.2394 0.7606 0.5000; neighbours 16 Fe at 3.00–3.23 Å, 2 C at 3.36 Å, 2 Nd at 3.68 Å
Nd ×4 at 0.6431 0.6431 0.5000; neighbours 1 C at 2.84 Å, 16 Fe at 3.03–3.37 Å, 3 Nd at 3.54–3.68 Å
Fe ×4 at 0.0000 0.5000 0.5000; neighbours 8 Fe at 2.46–2.52 Å, 4 Nd at 3.10–3.37 Å
Fe ×4 at 0.5000 0.5000 0.1070; neighbours 2 C at 2.03 Å, 9 Fe at 2.47–2.80 Å, 2 Nd at 3.23 Å
Fe ×8 at 0.1831 0.8169 0.2550; neighbours 12 Fe at 2.62–2.80 Å, 2 Nd at 3.00–3.08 Å
Fe ×8 at 0.4026 0.5974 0.2929; neighbours 9 Fe at 2.38–2.75 Å, 3 Nd at 3.19–3.27 Å
Fe ×16 at 0.1412 0.5354 0.3236; neighbours 10 Fe at 2.38–2.63 Å, 2 Nd at 3.01–3.23 Å
Fe ×16 at 0.9347 0.7257 0.3779; neighbours 1 C at 2.02 Å, 10 Fe at 2.47–2.91 Å, 2 Nd at 3.03–3.05 Å
C ×4 at 0.8722 0.8722 0.5000; neighbours 6 Fe at 2.02–2.03 Å, 3 Nd at 2.84–3.36 Å
Volume 228.3 Å³ per formula unit, formation energy -13 kJ/mol

---

Crystal structures (±0.03 eV per atom)

MgNd4Si4C4O22
Space group P2_1/c (No. 14), 70 atoms in the conventional cell
Cell: a = 10.309 Å, b = 5.681 Å, c = 14.151 Å, β = 99.56 °
Nd ×4 at 0.2555 0.4413 0.4260; neighbours 9 O at 2.34–3.01 Å
Nd ×4 at 0.2468 0.5196 0.1557; neighbours 9 O at 2.26–2.88 Å
Mg ×2 at 0.5000 0.0000 0.5000; neighbours 6 O at 1.96–2.28 Å
Si ×4 at 0.2725 0.0146 0.2944; neighbours 4 O at 1.58–1.69 Å
Si ×4 at 0.5594 0.5078 0.3704; neighbours 4 O at 1.59–1.66 Å
C ×4 at 0.0568 0.7713 0.3286; neighbours 3 O at 1.24–1.40 Å
C ×4 at 0.9960 0.6339 0.0073; neighbours 2 O at 1.25 Å, 1 C at 1.54 Å
O ×4 at 0.6567 0.5461 0.0981; neighbours 1 Si at 1.59 Å, 1 Mg at 1.96 Å, 1 Nd at 2.47 Å
O ×4 at 0.0355 0.5733 0.3593; neighbours 1 C at 1.24 Å, 1 Nd at 2.43 Å
O ×4 at 0.1725 0.7784 0.2888; neighbours 1 C at 1.40 Å, 1 Si at 1.69 Å, 2 Nd at 2.60–2.76 Å
O ×4 at 0.3988 0.8082 0.0470; neighbours 1 Si at 1.63 Å, 1 Mg at 2.20 Å, 2 Nd at 2.51–2.88 Å
O ×4 at 0.2006 0.2560 0.2650; neighbours 1 Si at 1.58 Å, 2 Nd at 2.26–2.49 Å
O ×4 at 0.1010 0.7407 0.0366; neighbours 1 C at 1.25 Å, 2 Nd at 2.42–3.01 Å
O ×4 at 0.8820 0.7184 0.9858; neighbours 1 C at 1.26 Å, 2 Nd at 2.40–2.59 Å
O ×4 at 0.5921 0.0175 0.1757; neighbours 1 Si at 1.59 Å, 2 Nd at 2.34–2.67 Å
O ×4 at 0.6164 0.7594 0.4156; neighbours 1 Si at 1.63 Å, 1 Mg at 2.28 Å, 2 Nd at 2.38–2.66 Å
O ×4 at 0.3531 0.9218 0.2119; neighbours 2 Si at 1.63–1.66 Å, 1 Nd at 2.60 Å
O ×4 at 0.0004 0.4613 0.1648; neighbours 1 C at 1.24 Å, 1 Nd at 2.59 Å
Volume 408.7 Å³ per formula unit, formation energy -97.76 eV per formula unit

NaBaPrSeO6
Space group F-43m (No. 216), 40 atoms in the conventional cell
Cell: a = 8.172 Å
Ba ×4 at 0.2500 0.2500 0.7500; neighbours 12 O at 2.90 Å
Na ×4 at 0.7500 0.2500 0.7500; neighbours 12 O at 2.90 Å
Pr ×4 at 0.0000 0.0000 0.0000; neighbours 6 O at 2.29 Å
Se ×4 at 0.0000 0.5000 0.0000; neighbours 6 O at 1.80 Å
O ×24 at 0.2197 0.5000 0.0000; neighbours 1 Se at 1.80 Å, 1 Pr at 2.29 Å, 2 Ba at 2.90 Å, 2 Na at 2.90 Å
Volume 136.4 Å³ per formula unit, formation energy -22.57 eV per formula unit
Same arrangement of atoms: NaCaSmWO6, SrCaPrSbO6

CrCl3O6
Space group P1 (No. 1), 20 atoms in the conventional cell
Cell: a = 6.910 Å, b = 7.126 Å, c = 8.240 Å, α = 77.65 °, β = 71.03 °, γ = 89.10 °
Cr ×1 at 0.0668 0.0436 0.5283; neighbours 5 O at 1.59–2.00 Å, 1 Cl at 2.95 Å
Cr ×1 at 0.4539 0.5683 0.9581; neighbours 5 O at 1.59–2.02 Å, 1 Cl at 2.98 Å
Cl ×1 at 0.9098 0.7197 0.8512; neighbours 2 O at 1.57 Å
Cl ×1 at 0.0935 0.2811 0.1563; neighbours 2 O at 1.57 Å
Cl ×1 at 0.7089 0.0030 0.1795; neighbours 1 O at 1.57 Å
Cl ×1 at 0.1732 0.4339 0.5506; neighbours 1 O at 1.66 Å, 1 Cr at 2.95 Å
Cl ×1 at 0.4206 0.9931 0.8861; neighbours 1 O at 1.66 Å, 1 Cr at 2.98 Å
Cl ×1 at 0.6951 0.4789 0.4702; neighbours 1 O at 1.56 Å
O ×1 at 0.1361 0.8370 0.4967; neighbours 1 Cr at 1.59 Å
O ×1 at 0.5337 0.5354 0.1215; neighbours 1 Cr at 1.59 Å
O ×1 at 0.8479 0.0845 0.5100; neighbours 1 Cr at 1.59 Å
O ×1 at 0.4580 0.3797 0.8842; neighbours 1 Cr at 1.59 Å
O ×1 at 0.9625 0.9422 0.7890; neighbours 1 Cl at 1.57 Å, 1 Cr at 2.00 Å
O ×1 at 0.7282 0.6686 0.7897; neighbours 1 Cl at 1.57 Å, 1 Cr at 1.98 Å
O ×1 at 0.2127 0.1741 0.2787; neighbours 1 Cl at 1.57 Å, 1 Cr at 1.99 Å
O ×1 at 0.1569 0.5025 0.1054; neighbours 1 Cl at 1.57 Å, 1 Cr at 2.02 Å
O ×1 at 0.2243 0.2030 0.5836; neighbours 1 Cl at 1.66 Å, 1 Cr at 1.81 Å
O ×1 at 0.7622 0.1881 0.0267; neighbours 1 Cl at 1.57 Å
O ×1 at 0.6056 0.6818 0.4712; neighbours 1 Cl at 1.56 Å
O ×1 at 0.3500 0.7814 0.8631; neighbours 1 Cl at 1.66 Å, 1 Cr at 1.80 Å
Volume 187.1 Å³ per formula unit, formation energy -3.81 eV per formula unit

NbBr5
Space group P-1 (No. 2), 12 atoms in the conventional cell
Cell: a = 6.421 Å, b = 7.016 Å, c = 9.535 Å, α = 109.02 °, β = 90.86 °, γ = 116.08 °
Nb ×2 at 0.1085 0.2242 0.7248; neighbours 6 Br at 2.41–2.71 Å
Br ×2 at 0.8758 0.3832 0.6475; neighbours 1 Nb at 2.45 Å
Br ×2 at 0.2488 0.1877 0.4544; neighbours 2 Nb at 2.71 Å
Br ×2 at 0.5412 0.4119 0.1646; neighbours 1 Nb at 2.41 Å
Br ×2 at 0.6891 0.9955 0.2529; neighbours 1 Nb at 2.47 Å
Br ×2 at 0.0771 0.8135 0.0608; neighbours 1 Nb at 2.41 Å
Volume 179.2 Å³ per formula unit, formation energy -5.55 eV per formula unit

---

Polymorphs of NdH3CSO7 (±8 kJ/mol)

a) P4_3, 138.5 Å³ per formula unit, relative energy 0.0 kJ/mol
   Nd: 9 O at 2.35–2.71 Å
   H: 0 to 1 C at 1.09 Å, 0 to 1 O at 0.97 Å
   C: 1 H at 1.09 Å, 2 O at 1.25 Å
   S: 4 O at 1.46–1.48 Å
   O: 0 to 1 C at 1.25 Å, 1 to 2 Nd at 2.35–2.71 Å, 0 to 1 S at 1.46–1.48 Å, 0 to 2 H at 0.97 Å
b) P4_1, 138.5 Å³ per formula unit, relative energy 0.0 kJ/mol
   Nd: 9 O at 2.35–2.71 Å
   H: 0 to 1 C at 1.09 Å, 0 to 1 O at 0.97 Å
   C: 1 H at 1.09 Å, 2 O at 1.25 Å
   S: 4 O at 1.46–1.48 Å
   O: 0 to 1 S at 1.46–1.48 Å, 1 to 2 Nd at 2.35–2.71 Å, 0 to 1 C at 1.25 Å, 0 to 2 H at 0.97 Å

---

Polymorphs of NdCO4 (±7 meV/atom)

a) P-6, 71.7 Å³ per formula unit, relative energy 9 meV/atom; a = 12.420 Å, c = 9.656 Å
   Nd: 10 to 11 O at 2.42–3.30 Å
   C: 3 O at 1.28–1.29 Å
   O: 0 to 1 C at 1.28–1.29 Å, 2 to 3 Nd at 2.42–3.30 Å
b) P2_1/c, 75.4 Å³ per formula unit, relative energy 121 meV/atom; a = 4.751 Å, b = 5.800 Å, c = 11.764 Å, β = 111.5 °
   Nd: 9 O at 2.39–2.57 Å
   C: 3 O at 1.27 Å
   O: 2 to 3 Nd at 2.39–2.57 Å, 0 to 1 C at 1.27 Å
c) Pnma, 72.5 Å³ per formula unit, relative energy 62 meV/atom; a = 7.300 Å, b = 4.933 Å, c = 8.054 Å
   Nd: 10 O at 2.37–2.65 Å
   C: 3 O at 1.27–1.28 Å
   O: 2 to 3 Nd at 2.37–2.65 Å, 0 to 1 C at 1.27–1.28 Å
d) P-6, 71.0 Å³ per formula unit, relative energy 0 meV/atom; a = 12.373 Å, c = 9.640 Å
   Nd: 10 to 11 O at 2.41–3.33 Å
   C: 3 O at 1.28–1.29 Å
   O: 0 to 1 C at 1.28–1.29 Å, 2 to 3 Nd at 2.41–3.33 Å